Crystal structure (computed, ±0.03 eV/atom)

Na8Al6Si6O25
Space group R3 (No. 146), 135 atoms in the conventional cell
Cell: a = 12.496 Å, c = 15.156 Å
Na ×9 at 0.2289 0.7715 0.6157; neighbours 4 O at 2.29–2.49 Å
Na ×3 at 0.0000 0.0000 0.1276; neighbours 4 O at 2.37–2.69 Å
Na ×9 at 0.2546 0.1263 0.4306; neighbours 4 O at 2.21–2.99 Å
Na ×3 at 0.0000 0.0000 0.8173; neighbours 4 O at 2.33 Å
Al ×9 at 0.0010 0.2474 0.7463; neighbours 4 O at 1.74 Å
Al ×9 at 0.9150 0.5829 0.5797; neighbours 4 O at 1.73 Å
Si ×9 at 0.7521 0.0012 0.7485; neighbours 4 O at 1.62 Å
Si ×9 at 0.4170 0.0838 0.5786; neighbours 4 O at 1.61 Å
O ×9 at 0.0111 0.7182 0.3565; neighbours 1 Si at 1.62 Å, 1 Al at 1.74 Å, 1 Na at 2.24 Å
O ×9 at 0.2824 0.9940 0.3481; neighbours 1 Si at 1.62 Å, 1 Al at 1.74 Å, 1 Na at 2.23 Å
O ×9 at 0.0472 0.6686 0.5173; neighbours 1 Si at 1.62 Å, 1 Al at 1.73 Å, 1 Na at 2.47 Å
O ×9 at 0.1939 0.0919 0.2381; neighbours 1 Si at 1.62 Å, 1 Al at 1.74 Å, 2 Na at 2.69–2.99 Å
O ×9 at 0.3363 0.9594 0.5220; neighbours 1 Si at 1.61 Å, 1 Al at 1.74 Å, 1 Na at 2.49 Å
O ×9 at 0.3870 0.1880 0.5420; neighbours 1 Si at 1.62 Å, 1 Al at 1.74 Å, 1 Na at 2.21 Å
O ×9 at 0.1363 0.8500 0.7147; neighbours 1 Si at 1.62 Å, 1 Al at 1.74 Å, 1 Na at 2.38 Å
O ×9 at 0.9113 0.8119 0.7430; neighbours 1 Si at 1.62 Å, 1 Al at 1.74 Å, 1 Na at 2.33 Å
O ×3 at 0.0000 0.0000 0.9710; neighbours 5 Na at 2.29–2.37 Å
Volume 683.2 Å³ per formula unit, formation energy -2.997 eV/atom

* * *

Crystal structures (±3 kJ/mol per atom)

LiAlSiO4
Space group P6_422 (No. 181), 84 atoms in the conventional cell
Cell: a = 10.448 Å, c = 11.245 Å
Li ×3 at 0.5000 0.0000 0.0000
Li ×3 at 0.0000 0.0000 0.5000
Li ×6 at 0.5000 0.0000 0.3273
Al ×6 at 0.2501 0.2501 0.1667
Al ×6 at 0.2518 0.5036 0.5000
Si ×6 at 0.2479 0.0000 0.0000
Si ×6 at 0.2475 0.4950 0.0000
O ×12 at 0.8924 0.2932 0.2642
O ×12 at 0.5900 0.3900 0.4169
O ×12 at 0.3981 0.3032 0.2614
O ×12 at 0.1975 0.0850 0.0922
Volume 88.6 Å³ per formula unit, formation energy -2143 kJ/mol
Same arrangement of atoms: LiCoSiO4, LiFeSiO4, LiVSiO4

Gd2GeO5
Space group P2_1/c (No. 14), 32 atoms in the conventional cell
Cell: a = 9.271 Å, b = 7.068 Å, c = 6.801 Å, β = 105.39 °
Gd ×4 at 0.8693 0.6345 0.5489
Gd ×4 at 0.5239 0.8716 0.2317
Ge ×4 at 0.1974 0.9104 0.4750
O ×4 at 0.7850 0.5850 0.8307
O ×4 at 0.8960 0.9418 0.7232
O ×4 at 0.8884 0.2040 0.9897
O ×4 at 0.6101 0.1327 0.4955
O ×4 at 0.3892 0.3836 0.5653
Volume 107.4 Å³ per formula unit, formation energy -2490 kJ/mol

NdHoZr2O7
Space group Imma (No. 74), 44 atoms in the conventional cell
Cell: a = 7.444 Å, b = 7.450 Å, c = 10.538 Å
Nd ×4 at 0.2500 0.2500 0.2500
Ho ×4 at 0.0000 0.0000 0.5000
Zr ×4 at 0.2500 0.2500 0.7500
Zr ×4 at 0.5000 0.5000 0.5000
O ×4 at 0.0000 0.7500 0.6175
O ×4 at 0.5000 0.7500 0.5878
O ×4 at 0.0000 0.2500 0.6623
O ×16 at 0.2855 0.9618 0.3763
Volume 146.1 Å³ per formula unit, formation energy -4068 kJ/mol

Rb2AuSbI6
Space group Fm-3m (No. 225), 40 atoms in the conventional cell
Cell: a = 11.715 Å
Rb ×8 at 0.2500 0.2500 0.2500
Sb ×4 at 0.0000 0.0000 0.5000
Au ×4 at 0.0000 0.0000 0.0000
I ×24 at 0.7535 0.0000 0.0000
Volume 402.0 Å³ per formula unit, formation energy -726 kJ/mol
Same arrangement of atoms: Rb2NaBiI6, Eu2HfSnO6, K2NaSbI6, NaTl2RhF6

Li4CoMn3O8
Space group P-1 (No. 2), 16 atoms in the conventional cell
Cell: a = 2.953 Å, b = 5.916 Å, c = 8.017 Å, α = 90.65 °, β = 90.86 °, γ = 95.10 °
Li ×1 at 0.0000 0.0000 0.5000
Li ×2 at 0.4913 0.7544 0.2481
Li ×1 at 0.0000 0.5000 0.0000
Mn ×2 at 0.4854 0.7586 0.7509
Mn ×1 at 0.0000 0.5000 0.5000
Co ×1 at 0.0000 0.0000 0.0000
O ×2 at 0.9779 0.4903 0.2573
O ×2 at 0.5332 0.2184 0.0085
O ×2 at 0.9614 0.9965 0.7610
O ×2 at 0.4697 0.7440 0.5101
Volume 139.5 Å³ per formula unit, formation energy -3195 kJ/mol

Zr2MoP2O12
Space group Pbcn (No. 60), 68 atoms in the conventional cell
Cell: a = 12.302 Å, b = 9.191 Å, c = 9.348 Å
Zr ×8 at 0.6304 0.7256 0.9520
Mo ×4 at 0.0000 0.5381 0.7500
P ×8 at 0.6439 0.3836 0.1058
O ×8 at 0.1779 0.1414 0.7385
O ×8 at 0.9719 0.1700 0.5843
O ×8 at 0.9061 0.5734 0.3396
O ×8 at 0.3486 0.5459 0.4274
O ×8 at 0.4301 0.8511 0.3727
O ×8 at 0.2196 0.8009 0.4945
Volume 264.2 Å³ per formula unit, formation energy -4724 kJ/mol

* * *

Crystal structures (±0.03 eV per atom)

### Al2Sn2SiS5O24
Space group P1 (No. 1), 102 atoms in the conventional cell
Cell: a = 8.229 Å, b = 8.244 Å, c = 21.802 Å, α = 90.18 °, β = 90.16 °, γ = 119.68 °
Al: neighbours 6 O at 1.71–1.97 Å
Si: neighbours 4 O at 1.58–1.64 Å
Sn: neighbours 6 O at 1.88–2.15 Å
S: neighbours 4 O at 1.44–1.49 Å
O: neighbours 0 to 1 S at 1.44–1.49 Å, 0 to 1 Al at 1.71–1.97 Å, 0 to 1 Sn at 1.88–2.15 Å, 0 to 1 Si at 1.58–1.64 Å
Volume 428.3 Å³ per formula unit, formation energy -67.56 eV per formula unit

### Al3TaSiS5O24
Space group P1 (No. 1), 102 atoms in the conventional cell
Cell: a = 8.154 Å, b = 8.188 Å, c = 21.640 Å, α = 89.88 °, β = 89.90 °, γ = 60.23 °
Ta: neighbours 6 O at 1.78–2.13 Å
Al: neighbours 6 O at 1.71–2.07 Å
Si: neighbours 4 O at 1.56–1.72 Å
S: neighbours 4 O at 1.43–1.51 Å
O: neighbours 0 to 1 Si at 1.56–1.72 Å, 0 to 1 Al at 1.71–2.07 Å, 0 to 1 S at 1.43–1.51 Å, 0 to 1 Ta at 1.78–2.13 Å
Volume 418.0 Å³ per formula unit, formation energy -76.23 eV per formula unit

* * *

Crystal structure

### Mg2AlV3S8
Space group R-3m (No. 166), 42 atoms in the conventional cell
Cell: a = 7.166 Å, c = 17.817 Å
Mg ×6 at 0.0000 0.0000 0.8755; neighbours 4 S at 2.39–2.42 Å
Al ×3 at 0.6667 0.3333 0.8333; neighbours 6 S at 2.41 Å
V ×9 at 0.8333 0.6667 0.6667; neighbours 6 S at 2.44 Å
S ×6 at 0.0000 0.0000 0.7394; neighbours 1 Mg at 2.42 Å, 3 V at 2.44 Å
S ×18 at 0.5162 0.0324 0.7483; neighbours 1 Mg at 2.39 Å, 1 Al at 2.41 Å, 2 V at 2.45 Å
Volume 264.1 Å³ per formula unit, formation energy −17.89 eV per formula unit